## Relaxed crystal structure (computed, ±0.03 eV/atom)

### Na6Ga3NbSi2P4O24
Space group P1 (No. 1), 120 atoms in the conventional cell
Cell: a = 8.707 Å, b = 8.711 Å, c = 21.482 Å, α = 90.15 °, β = 90.07 °, γ = 119.89 °
Na: neighbours 6 to 9 O at 2.25–3.04 Å
Nb: neighbours 6 O at 1.84–2.12 Å
Ga: neighbours 6 O at 1.83–2.27 Å
Si: neighbours 4 O at 1.57–1.71 Å
P: neighbours 4 O at 1.50–1.58 Å
O: neighbours 0 to 1 Si at 1.57–1.71 Å, 0 to 1 Ga at 1.83–2.27 Å, 0 to 3 Na at 2.25–3.04 Å, 0 to 1 P at 1.50–1.58 Å, 0 to 1 Nb at 1.84–2.12 Å
Volume 470.9 Å³ per formula unit, formation energy -2.592 eV/atom

* * *

## Relaxed crystal structures

### Na3GaNb3Si3P3O24
Space group P1 (No. 1), 111 atoms in the conventional cell
Cell: a = 8.691 Å, b = 8.711 Å, c = 21.961 Å, α = 89.82 °, β = 89.89 °, γ = 60.14 °
Na: neighbours 6 to 8 O at 2.27–2.93 Å
Nb: neighbours 6 O at 1.85–2.10 Å
Ga: neighbours 6 O at 1.85–2.19 Å
Si: neighbours 4 O at 1.55–1.67 Å
P: neighbours 4 O at 1.49–1.56 Å
O: neighbours 0 to 1 P at 1.49–1.56 Å, 0 to 1 Ga at 1.85–2.19 Å, 0 to 3 Na at 2.27–2.93 Å, 0 to 1 Si at 1.55–1.67 Å, 0 to 1 Nb at 1.85–2.10 Å
Volume 480.6 Å³ per formula unit, formation energy -2.746 eV/atom

### Na10Ga6Nb2Si7S5O48
Space group P1 (No. 1), 234 atoms in the conventional cell
Cell: a = 8.691 Å, b = 15.161 Å, c = 21.698 Å, α = 90.70 °, β = 90.26 °, γ = 90.11 °
Na: neighbours 5 to 8 O at 2.20–3.05 Å
Nb: neighbours 6 O at 1.83–2.24 Å
Ga: neighbours 4 to 6 O at 1.78–2.35 Å
Si: neighbours 4 O at 1.57–1.70 Å
S: neighbours 4 O at 1.43–1.52 Å
O: neighbours 0 to 1 Si at 1.57–1.70 Å, 0 to 1 Ga at 1.78–2.35 Å, 0 to 3 Na at 2.20–3.05 Å, 0 to 1 S at 1.43–1.52 Å, 0 to 1 Nb at 1.83–2.24 Å
Volume 953.0 Å³ per formula unit, formation energy -2.363 eV/atom

### Na2Ga6Nb2Si3S9O48
Space group P1 (No. 1), 210 atoms in the conventional cell
Cell: a = 8.397 Å, b = 14.519 Å, c = 21.782 Å, α = 90.34 °, β = 90.22 °, γ = 90.10 °
Na: neighbours 6 O at 2.22–2.79 Å
Nb: neighbours 6 O at 1.78–2.18 Å
Ga: neighbours 5 to 6 O at 1.77–2.24 Å
Si: neighbours 4 O at 1.57–1.72 Å
S: neighbours 4 O at 1.44–1.53 Å
O: neighbours 0 to 1 S at 1.44–1.53 Å, 0 to 1 Ga at 1.77–2.24 Å, 0 to 1 Nb at 1.78–2.18 Å, 0 to 1 Si at 1.57–1.72 Å, 0 to 1 Na at 2.22–2.79 Å
Volume 885.1 Å³ per formula unit, formation energy -2.034 eV/atom

### Na2Ga3NbSi2S4O24
Space group P1 (No. 1), 108 atoms in the conventional cell
Cell: a = 8.370 Å, b = 8.389 Å, c = 22.109 Å, α = 90.04 °, β = 90.79 °, γ = 119.74 °
Na: neighbours 6 to 7 O at 2.21–3.05 Å
Nb: neighbours 6 O at 1.81–2.19 Å
Ga: neighbours 5 to 6 O at 1.79–2.31 Å
Si: neighbours 4 O at 1.57–1.72 Å
S: neighbours 4 O at 1.43–1.52 Å
O: neighbours 0 to 1 S at 1.43–1.52 Å, 0 to 1 Ga at 1.79–2.31 Å, 0 to 1 Si at 1.57–1.72 Å, 0 to 2 Na at 2.21–3.05 Å, 0 to 1 Nb at 1.81–2.19 Å
Volume 449.3 Å³ per formula unit, formation energy -2.132 eV/atom